Crystal structure (computed, from a machine-learned potential, ±0.05 eV per atom)

PrNiAl4
Space group Cmcm (No. 63), 24 atoms in the conventional cell
Cell: a = 4.116 Å, b = 15.731 Å, c = 6.572 Å
Pr ×4 at 0.0000 0.6145 0.7500; neighbours 13 Al at 3.03–3.33 Å, 4 Ni at 3.26–3.71 Å, 4 Pr at 4.12–4.88 Å
Al ×4 at 0.0000 0.0000 0.0000; neighbours 4 Al at 2.91 Å, 4 Pr at 3.19 Å
Al ×4 at 0.5000 0.9216 0.7500; neighbours 1 Ni at 2.30 Å, 8 Al at 2.91–3.01 Å, 3 Pr at 3.03–3.33 Å
Al ×8 at 0.0000 0.8089 0.9473; neighbours 3 Ni at 2.39–2.49 Å, 5 Al at 2.59–3.01 Å, 3 Pr at 3.11–3.32 Å
Ni ×4 at 0.5000 0.7755 0.7500; neighbours 7 Al at 2.30–2.49 Å, 4 Pr at 3.26–3.71 Å
Volume 106.4 Å³ per formula unit, formation energy -3.54 eV per formula unit